## Crystal structures (computed, ±0.05 eV/atom)

### Er2Pd2Cd
Space group P4/mbm (No. 127), 10 atoms in the conventional cell
Cell: a = 7.594 Å, c = 3.631 Å
Er ×4 at 0.1695 0.6695 0.5000; neighbours 6 Pd at 2.81–2.93 Å, 4 Cd at 3.35 Å, 7 Er at 3.63–3.99 Å
Cd ×2 at 0.5000 0.5000 0.0000; neighbours 4 Pd at 2.98 Å, 8 Er at 3.35 Å
Pd ×4 at 0.6304 0.1304 0.0000; neighbours 1 Pd at 2.80 Å, 6 Er at 2.81–2.93 Å, 2 Cd at 2.98 Å
Volume 104.7 Å³ per formula unit, formation energy -0.845 eV/atom
Same arrangement of atoms: Sm2Pd2Cd, Lu2Cu2In, Tb2Pd2In, Ho2Pd2In

### V2MnFe
Space group Fm-3m (No. 225), 16 atoms in the conventional cell
Cell: a = 5.769 Å
Mn ×4 at 0.0000 0.5000 0.5000; neighbours 8 V at 2.50 Å, 6 Fe at 2.88 Å
V ×8 at 0.2500 0.7500 0.7500; neighbours 4 Fe at 2.50 Å, 4 Mn at 2.50 Å, 6 V at 2.88 Å
Fe ×4 at 0.0000 0.5000 0.0000; neighbours 8 V at 2.50 Å, 6 Mn at 2.88 Å
Volume 48.0 Å³ per formula unit, formation energy -0.136 eV/atom
Same arrangement of atoms: Lu2RuAu, Ti2MoRu, TbAg2In, Nb2TcOs